Crystal structures (computed, ±0.05 eV per atom)

### ZnGeN2
Space group Pna2_1 (No. 33), 16 atoms in the conventional cell
Cell: a = 5.444 Å, b = 6.431 Å, c = 5.173 Å
Zn ×4 at 0.5839 0.8757 0.9986; neighbours 4 N at 2.03–2.05 Å
Ge ×4 at 0.0764 0.1255 0.0002; neighbours 4 N at 1.85 Å
N ×4 at 0.5986 0.8587 0.3936; neighbours 2 Ge at 1.86 Å, 2 Zn at 2.05 Å
N ×4 at 0.5651 0.3908 0.3586; neighbours 2 Ge at 1.85 Å, 2 Zn at 2.03–2.05 Å
Volume 45.3 Å³ per formula unit, formation energy -1.45 eV per formula unit

---

### Zn5Ge2N6
Space group C2/c (No. 15), 52 atoms in the conventional cell
Cell: a = 8.915 Å, b = 5.633 Å, c = 13.735 Å, β = 91.71 °
Zn ×8 at 0.6147 0.2358 0.5386; neighbours 3 N at 1.91–2.02 Å
Zn ×8 at 0.1420 0.0710 0.2259; neighbours 4 N at 1.97–2.36 Å
Zn ×4 at 0.5000 0.0389 0.2500; neighbours 4 N at 2.02–2.15 Å
Ge ×8 at 0.2882 0.7400 0.0960; neighbours 4 N at 1.83–1.90 Å, 1 Ge at 2.71 Å
N ×8 at 0.4816 0.7569 0.1448; neighbours 1 Ge at 1.83 Å, 4 Zn at 1.91–2.36 Å
N ×8 at 0.6780 0.2301 0.2069; neighbours 1 Ge at 1.84 Å, 3 Zn at 1.97–2.04 Å
N ×8 at 0.2460 0.9860 0.0045; neighbours 2 Ge at 1.90 Å, 2 Zn at 1.98–2.02 Å
Volume 172.3 Å³ per formula unit, formation energy -0.24 eV per formula unit

---

### Zr3Ge6N11
Space group Pc (No. 7), 40 atoms in the conventional cell
Cell: a = 5.040 Å, b = 9.927 Å, c = 10.105 Å, β = 90.01 °
Zr ×2 at 0.9497 0.4899 0.2243; neighbours 5 N at 2.15–2.28 Å, 1 Ge at 2.72 Å
Zr ×2 at 0.0011 0.0859 0.7898; neighbours 7 N at 2.07–3.04 Å
Zr ×2 at 0.9785 0.2484 0.4934; neighbours 8 N at 2.31–2.56 Å
Ge ×2 at 0.5034 0.3140 0.7145; neighbours 4 N at 1.80–1.90 Å
Ge ×2 at 0.5444 0.1704 0.2858; neighbours 4 N at 1.82–1.86 Å
Ge ×2 at 0.5068 0.4528 0.4302; neighbours 4 N at 1.80–1.88 Å
Ge ×2 at 0.5408 0.0355 0.5632; neighbours 4 N at 1.82–1.85 Å
Ge ×2 at 0.0548 0.8729 0.6066; neighbours 4 N at 1.83–1.89 Å, 1 Ge at 2.76 Å
Ge ×2 at 0.9756 0.6293 0.4820; neighbours 3 N at 1.87–2.01 Å, 1 Zr at 2.72 Å, 1 Ge at 2.76 Å
N ×2 at 0.6663 0.4233 0.5893; neighbours 2 Ge at 1.82–1.86 Å, 2 Zr at 2.15–2.54 Å
N ×2 at 0.7137 0.0590 0.4068; neighbours 2 Ge at 1.82–1.86 Å, 2 Zr at 2.36–2.47 Å
N ×2 at 0.6867 0.3342 0.3230; neighbours 2 Ge at 1.82–1.84 Å, 2 Zr at 2.27–2.42 Å
N ×2 at 0.6882 0.1600 0.6782; neighbours 2 Ge at 1.83–1.85 Å, 2 Zr at 2.07–2.53 Å
N ×2 at 0.1482 0.3170 0.6946; neighbours 1 Ge at 1.80 Å, 3 Zr at 2.18–2.60 Å
N ×2 at 0.1794 0.1509 0.2810; neighbours 2 Ge at 1.85–1.89 Å, 2 Zr at 2.52–2.56 Å
N ×2 at 0.1519 0.4622 0.4126; neighbours 2 Ge at 1.80–2.01 Å, 2 Zr at 2.18–2.44 Å
N ×2 at 0.1802 0.0510 0.5869; neighbours 2 Ge at 1.84–1.89 Å, 2 Zr at 2.27–2.40 Å
N ×2 at 0.6906 0.8809 0.6281; neighbours 3 Ge at 1.83–1.85 Å, 1 Zr at 3.04 Å
N ×2 at 0.6771 0.6064 0.3626; neighbours 3 Ge at 1.88–1.94 Å, 1 Zr at 2.28 Å
N ×2 at 0.1312 0.2040 0.9469; neighbours 2 Ge at 1.83–1.87 Å, 1 Zr at 2.08 Å
Volume 252.8 Å³ per formula unit, formation energy -8.68 eV per formula unit

---

### Zr5Ge3N9
Space group Cmce (No. 64), 136 atoms in the conventional cell
Cell: a = 8.921 Å, b = 10.244 Å, c = 20.255 Å
Zr ×8 at 0.0000 0.9364 0.3408; neighbours 5 N at 2.13–2.35 Å
Zr ×16 at 0.1821 0.2370 0.3959; neighbours 5 N at 2.07–2.22 Å
Zr ×8 at 0.0000 0.0467 0.1392; neighbours 4 N at 2.06–2.24 Å
Zr ×8 at 0.7939 0.0000 0.5000; neighbours 6 N at 2.12–2.59 Å
Ge ×8 at 0.0000 0.2409 0.5425; neighbours 5 N at 1.89–2.03 Å
Ge ×8 at 0.0000 0.7188 0.2209; neighbours 4 N at 1.80–1.93 Å
Ge ×8 at 0.2500 0.0004 0.2500; neighbours 2 N at 1.95 Å
N ×8 at 0.0000 0.8474 0.1514; neighbours 1 Ge at 1.93 Å, 3 Zr at 2.06–2.20 Å
N ×8 at 0.0000 0.7358 0.3092; neighbours 1 Ge at 1.80 Å, 2 Zr at 2.15–2.20 Å
N ×16 at 0.8432 0.1141 0.3153; neighbours 2 Ge at 1.91–1.95 Å, 2 Zr at 2.07–2.35 Å
N ×16 at 0.8473 0.8809 0.4164; neighbours 1 Ge at 2.03 Å, 3 Zr at 2.12–2.14 Å
N ×16 at 0.6487 0.8826 0.5574; neighbours 1 Ge at 1.99 Å, 3 Zr at 2.12–2.24 Å
N ×8 at 0.0000 0.1585 0.4590; neighbours 1 Ge at 1.89 Å, 4 Zr at 2.22–2.59 Å
Volume 231.4 Å³ per formula unit, formation energy -13.08 eV per formula unit